## Relaxed crystal structure (calculated, from a machine-learned potential, ±0.03 eV/atom)

### NaLa2Zr2P3S3O24
Space group P1 (No. 1), 105 atoms in the conventional cell
Cell: a = 8.777 Å, b = 8.794 Å, c = 23.686 Å, α = 89.16 °, β = 89.40 °, γ = 61.48 °
Na: neighbours 5 to 6 O at 2.31–2.72 Å
La: neighbours 6 to 8 O at 2.26–3.25 Å
Zr: neighbours 6 O at 1.95–2.21 Å
P: neighbours 4 O at 1.50–1.58 Å
S: neighbours 4 O at 1.45–1.49 Å
O: neighbours 0 to 1 P at 1.50–1.58 Å, 0 to 1 Zr at 1.95–2.21 Å, 0 to 2 La at 2.26–3.25 Å, 0 to 1 S at 1.45–1.49 Å, 0 to 1 Na at 2.31–2.72 Å
Volume 535.4 Å³ per formula unit, formation energy -2.684 eV/atom